# Relaxed crystal structures (computed, machine-learned potential, ±5 kJ/mol per atom)

### ZrTa2N3
Space group P-62m (No. 189), 6 atoms in the conventional cell
Cell: a = 5.252 Å, c = 2.932 Å
Zr ×1 at 0.0000 0.0000 0.5000; neighbours 3 N at 2.13 Å
Ta ×2 at 0.6667 0.3333 0.0000; neighbours 6 N at 2.17 Å
N ×3 at 0.5941 0.5941 0.5000; neighbours 1 Zr at 2.13 Å, 4 Ta at 2.17 Å
Volume 70.0 Å³ per formula unit, formation energy -768 kJ/mol

### Tb2N3
Space group Ia-3 (No. 206), 80 atoms in the conventional cell
Cell: a = 10.498 Å
Tb ×8 at 0.0000 0.5000 0.0000; neighbours 6 N at 2.26 Å
Tb ×24 at 0.7500 0.2809 0.5000; neighbours 6 N at 2.22–2.30 Å
N ×48 at 0.5995 0.8611 0.6305; neighbours 4 Tb at 2.22–2.30 Å
Volume 72.3 Å³ per formula unit, formation energy -357 kJ/mol

### TbN
Space group Fm-3m (No. 225), 8 atoms in the conventional cell
Cell: a = 4.907 Å
Tb ×4 at 0.0000 0.0000 0.0000; neighbours 6 N at 2.45 Å
N ×4 at 0.0000 0.5000 0.0000; neighbours 6 Tb at 2.45 Å
Volume 29.5 Å³ per formula unit, formation energy -353 kJ/mol

### Tb3Te3N
Space group P2_1/c (No. 14), 28 atoms in the conventional cell
Cell: a = 8.088 Å, b = 11.838 Å, c = 8.607 Å, β = 109.14 °
Tb ×4 at 0.6044 0.0226 0.8598; neighbours 2 N at 2.26–2.30 Å, 6 Te at 3.16–4.02 Å
Tb ×4 at 0.8405 0.4098 0.7959; neighbours 1 N at 2.21 Å, 5 Te at 3.00–3.19 Å
Tb ×4 at 0.7666 0.7107 0.6609; neighbours 1 N at 2.21 Å, 5 Te at 3.03–3.24 Å
Te ×4 at 0.7732 0.9781 0.5820; neighbours 5 Tb at 3.00–4.02 Å
Te ×4 at 0.5100 0.2650 0.6833; neighbours 6 Tb at 3.03–4.01 Å
Te ×4 at 0.9567 0.3129 0.5138; neighbours 5 Tb at 3.09–3.35 Å
N ×4 at 0.6729 0.5344 0.6243; neighbours 4 Tb at 2.21–2.30 Å
Volume 194.6 Å³ per formula unit, formation energy -1153 kJ/mol

---

# Relaxed crystal structures (±0.05 eV per atom)

### TcN
Space group Pm-3m (No. 221), 2 atoms in the conventional cell
Cell: a = 2.656 Å
Tc ×1; neighbours 8 N at 2.30 Å, 6 Tc at 2.66 Å
N ×1; neighbours 8 Tc at 2.30 Å
Volume 18.7 Å³ per formula unit, formation energy 1.56 eV per formula unit

### TcN
Space group P6_3mc (No. 186), 4 atoms in the conventional cell
Cell: a = 2.811 Å, c = 5.609 Å
Tc ×2; neighbours 6 N at 2.07–2.22 Å
N ×2; neighbours 6 Tc at 2.07–2.22 Å
Volume 19.2 Å³ per formula unit, formation energy 0.17 eV per formula unit

### TcN
Space group R3m (No. 160), 6 atoms in the conventional cell
Cell: a = 2.861 Å, c = 9.275 Å
Tc ×3; neighbours 4 N at 1.96–2.00 Å
N ×3; neighbours 4 Tc at 1.96–2.00 Å
Volume 21.9 Å³ per formula unit, formation energy 0.21 eV per formula unit

### Tc3N
Space group P-6m2 (No. 187), 4 atoms in the conventional cell
Cell: a = 2.794 Å, c = 7.029 Å
Tc ×1; neighbours 12 Tc at 2.68–2.79 Å
Tc ×2; neighbours 3 N at 2.12 Å, 4 Tc at 2.68–2.75 Å
N ×1; neighbours 6 Tc at 2.12 Å
Volume 47.5 Å³ per formula unit, formation energy -0.55 eV per formula unit

### TcN
Space group P-6m2 (No. 187), 2 atoms in the conventional cell
Cell: a = 2.818 Å, c = 2.833 Å
Tc ×1; neighbours 6 N at 2.16 Å
N ×1; neighbours 6 Tc at 2.16 Å
Volume 19.5 Å³ per formula unit, formation energy 0.65 eV per formula unit

### Tc4N3
Space group R-3m (No. 166), 21 atoms in the conventional cell
Cell: a = 2.791 Å, c = 31.766 Å
Tc ×6; neighbours 6 N at 2.14–2.16 Å
Tc ×6; neighbours 3 N at 2.14 Å, 3 Tc at 2.62 Å
N ×6; neighbours 6 Tc at 2.14 Å
N ×3; neighbours 6 Tc at 2.16 Å
Volume 71.4 Å³ per formula unit, formation energy 1.39 eV per formula unit

### Tc2N
Space group P6_3/mmc (No. 194), 6 atoms in the conventional cell
Cell: a = 2.817 Å, c = 9.687 Å
Tc ×4; neighbours 3 N at 2.13 Å, 4 Tc at 2.65–2.75 Å
N ×2; neighbours 6 Tc at 2.13 Å
Volume 33.3 Å³ per formula unit, formation energy -0.40 eV per formula unit

### YTcN3
Space group Amm2 (No. 38), 10 atoms in the conventional cell
Cell: a = 4.055 Å, b = 3.933 Å, c = 7.289 Å
Y ×2; neighbours 7 N at 2.34–2.48 Å
Tc ×2; neighbours 6 N at 2.03–2.14 Å
N ×4; neighbours 1 N at 1.34 Å, 2 Tc at 2.07–2.14 Å, 2 Y at 2.48 Å
N ×2; neighbours 2 Tc at 2.03 Å, 3 Y at 2.34–2.36 Å
Volume 58.1 Å³ per formula unit, formation energy -2.64 eV per formula unit